# Solid-state reactions, energies at 0 K (calculated, from a machine-learned potential)

3 CaTe + 2 LuCl3 ⟶ 3 CaCl2 + Lu2Te3   -161 ± 40 kJ/mol
2 CaTe + ZrBr4 ⟶ 2 CaBr2 + ZrTe2   -213 ± 30 kJ/mol
BeI2 + MgTe ⟶ BeTe + MgI2   -58 ± 14 kJ/mol
Cs2Se + CaO ⟶ Cs2O + CaSe   223 ± 14 kJ/mol
6 RbF + Ga2S3 ⟶ 3 Rb2S + 2 GaF3   441 ± 40 kJ/mol
2 NaI + K2O ⟶ Na2O + 2 KI   -142 ± 11 kJ/mol
4 Li3N + 3 ZrS2 ⟶ 6 Li2S + Zr3N4   -1635 ± 80 kJ/mol
Cs2Te + CaF2 ⟶ 2 CsF + CaTe   111 ± 17 kJ/mol
Nd2Te3 + Gd2S3 ⟶ Nd2S3 + Gd2Te3   28 ± 30 kJ/mol
BeI2 + ZnO ⟶ BeO + ZnI2   -266 ± 8 kJ/mol

---

2 LiI + SrCl2 -> 2 LiCl + SrI2   -6 ± 5 kJ/mol
Cs2Te + BaBr2 -> 2 CsBr + BaTe   -104 ± 17 kJ/mol
3 SrSe + Nd2Te3 -> 3 SrTe + Nd2Se3   -25 ± 30 kJ/mol
2 NaBr + K2S -> Na2S + 2 KBr   -73 ± 15 kJ/mol
Li2O + 2 CsI -> 2 LiI + Cs2O   414 ± 11 kJ/mol
3 SrBr2 + Lu2Te3 -> 3 SrTe + 2 LuBr3   185 ± 40 kJ/mol
2 YBr3 + Lu2Te3 -> Y2Te3 + 2 LuBr3   81 ± 40 kJ/mol
3 Na2Se + 2 LuCl3 -> 6 NaCl + Lu2Se3   -491 ± 50 kJ/mol
3 Rb2Se + Al2S3 -> 3 Rb2S + Al2Se3   162 ± 40 kJ/mol
Be3N2 + 2 GaF3 -> 3 BeF2 + 2 GaN   -498 ± 40 kJ/mol